## Crystal structures (calculated, machine-learned potential, ±0.05 eV per atom)

ZnPrV2O6
Space group Pc (No. 7), 20 atoms in the conventional cell
Cell: a = 5.300 Å, b = 5.498 Å, c = 9.226 Å, β = 125.07 °
Pr ×2 at 0.7389 0.6977 0.7508
V ×2 at 0.9960 0.2310 0.9995
V ×2 at 0.4995 0.2250 0.5022
Zn ×2 at 0.2328 0.3306 0.7480
O ×2 at 0.1746 0.2524 0.2508
O ×2 at 0.7566 0.9515 0.9573
O ×2 at 0.3433 0.9757 0.5404
O ×2 at 0.2481 0.4514 0.5503
O ×2 at 0.6385 0.4492 0.9506
O ×2 at 0.8717 0.7276 0.2499
Volume 110.0 Å³ per formula unit, formation energy -26.92 eV per formula unit

---

Li3Fe5O12
Space group P1 (No. 1), 40 atoms in the conventional cell
Cell: a = 4.894 Å, b = 4.972 Å, c = 18.151 Å, α = 94.87 °, β = 93.74 °, γ = 115.15 °
Li ×1 at 0.6746 0.2059 0.1044
Li ×1 at 0.6744 0.1775 0.6034
Li ×1 at 0.8272 0.6157 0.7434
Li ×1 at 0.1881 0.4141 0.2605
Li ×1 at 0.0562 0.9445 0.1241
Li ×1 at 0.0660 0.9385 0.6231
Fe ×1 at 0.9305 0.0314 0.3769
Fe ×1 at 0.0223 0.5369 0.0023
Fe ×1 at 0.9430 0.0744 0.8774
Fe ×1 at 0.0387 0.5058 0.5006
Fe ×1 at 0.4902 0.0313 0.2415
Fe ×1 at 0.4818 0.9964 0.7463
Fe ×1 at 0.5867 0.4071 0.3799
Fe ×1 at 0.5835 0.4284 0.8769
Fe ×1 at 0.4280 0.5910 0.1240
Fe ×1 at 0.4267 0.5647 0.6254
O ×1 at 0.8163 0.2857 0.3106
O ×1 at 0.7094 0.1846 0.4442
O ×1 at 0.9253 0.7163 0.4347
O ×1 at 0.8076 0.3120 0.8094
O ×1 at 0.7002 0.5708 0.0701
O ×1 at 0.7040 0.2084 0.9415
O ×1 at 0.9132 0.7442 0.9344
O ×1 at 0.6956 0.5536 0.5710
O ×1 at 0.7257 0.9460 0.1797
O ×1 at 0.4215 0.3050 0.1810
O ×1 at 0.5785 0.6858 0.3256
O ×1 at 0.7239 0.9084 0.6836
O ×1 at 0.4581 0.2940 0.6816
O ×1 at 0.2697 0.0899 0.3163
O ×1 at 0.6167 0.7396 0.8221
O ×1 at 0.2643 0.0902 0.8192
O ×1 at 0.3295 0.8346 0.0590
O ×1 at 0.2836 0.3826 0.4326
O ×1 at 0.0765 0.3002 0.0675
O ×1 at 0.1886 0.6959 0.1931
O ×1 at 0.3270 0.8089 0.5604
O ×1 at 0.2711 0.4136 0.9283
O ×1 at 0.0754 0.2744 0.5701
O ×1 at 0.1815 0.6826 0.6950
Volume 197.9 Å³ per formula unit, formation energy -28.70 eV per formula unit

---

Li4MnCrO6
Space group P1 (No. 1), 48 atoms in the conventional cell
Cell: a = 4.897 Å, b = 8.539 Å, c = 9.545 Å, α = 98.49 °, β = 94.44 °, γ = 90.17 °
Li ×1 at 0.9838 0.1647 0.4985
Li ×1 at 0.8694 0.3761 0.7511
Li ×1 at 0.7474 0.2469 0.0010
Li ×1 at 0.7406 0.9205 0.9993
Li ×1 at 0.7573 0.5815 0.9973
Li ×1 at 0.6294 0.1262 0.2493
Li ×1 at 0.5149 0.3298 0.4988
Li ×1 at 0.5030 0.9984 0.5017
Li ×1 at 0.4896 0.6693 0.5028
Li ×1 at 0.3731 0.8764 0.7496
Li ×1 at 0.2424 0.7518 0.9991
Li ×1 at 0.2485 0.4218 0.0023
Li ×1 at 0.2599 0.0816 0.0012
Li ×1 at 0.1265 0.6261 0.2507
Li ×1 at 0.0116 0.8346 0.5014
Li ×1 at 0.0056 0.4976 0.4999
Mn ×1 at 0.8756 0.7086 0.7493
Mn ×1 at 0.8721 0.0392 0.7479
Mn ×1 at 0.3787 0.5433 0.7522
Mn ×1 at 0.1263 0.2908 0.2496
Cr ×1 at 0.6174 0.7888 0.2489
Cr ×1 at 0.6348 0.4603 0.2530
Cr ×1 at 0.3653 0.2112 0.7500
Cr ×1 at 0.1270 0.9621 0.2487
O ×1 at 0.9596 0.1108 0.1356
O ×1 at 0.9287 0.7849 0.1382
O ×1 at 0.9259 0.4268 0.1366
O ×1 at 0.8215 0.9640 0.3611
O ×1 at 0.8274 0.3185 0.3667
O ×1 at 0.7859 0.6371 0.3638
O ×1 at 0.7122 0.8549 0.6373
O ×1 at 0.6797 0.5346 0.6382
O ×1 at 0.6794 0.1766 0.6364
O ×1 at 0.4652 0.6117 0.1370
O ×1 at 0.5713 0.7166 0.8619
O ×1 at 0.5710 0.0731 0.8629
O ×1 at 0.4177 0.9290 0.1336
O ×1 at 0.4282 0.2851 0.1381
O ×1 at 0.5376 0.3992 0.8649
O ×1 at 0.3306 0.8212 0.3658
O ×1 at 0.3212 0.4641 0.3618
O ×1 at 0.2843 0.1417 0.3609
O ×1 at 0.2213 0.3553 0.6386
O ×1 at 0.1792 0.6767 0.6362
O ×1 at 0.1721 0.0320 0.6349
O ×1 at 0.0707 0.5727 0.8636
O ×1 at 0.0743 0.2129 0.8615
O ×1 at 0.0347 0.8932 0.8609
Volume 98.4 Å³ per formula unit, formation energy -26.66 eV per formula unit

---

ReHC4O4
Space group P3_1 (No. 144), 90 atoms in the conventional cell
Cell: a = 14.681 Å, c = 6.929 Å
Re ×3 at 0.7702 0.3530 0.4599
Re ×3 at 0.1081 0.0397 0.7120
Re ×3 at 0.2311 0.6485 0.9604
H ×3 at 0.6680 0.3373 0.2892
H ×3 at 0.0073 0.0091 0.5264
H ×3 at 0.3348 0.6625 0.7945
C ×3 at 0.8641 0.3488 0.2675
C ×3 at 0.7163 0.2029 0.5386
C ×3 at 0.8812 0.3955 0.6496
C ×3 at 0.8242 0.5038 0.3931
C ×3 at 0.2133 0.0966 0.9130
C ×3 at 0.2151 0.0561 0.5272
C ×3 at 0.0849 0.8988 0.7909
C ×3 at 0.1407 0.1858 0.6452
C ×3 at 0.1377 0.6493 0.7628
C ×3 at 0.1194 0.6093 0.1470
C ×3 at 0.1749 0.4958 0.9049
C ×3 at 0.2836 0.7994 0.0291
O ×3 at 0.9208 0.3470 0.1558
O ×3 at 0.6871 0.1193 0.5909
O ×3 at 0.9489 0.4221 0.7576
O ×3 at 0.8578 0.5903 0.3550
O ×3 at 0.2768 0.1307 0.0306
O ×3 at 0.2790 0.0665 0.4203
O ×3 at 0.0775 0.8220 0.8444
O ×3 at 0.1650 0.2704 0.6072
O ×3 at 0.0813 0.6488 0.6480
O ×3 at 0.0509 0.5849 0.2525
O ×3 at 0.1388 0.4080 0.8774
O ×3 at 0.3101 0.8837 0.0738
Volume 143.7 Å³ per formula unit, formation energy -6.90 eV per formula unit

---

PbPr2Si2Se8
Space group Cc (No. 9), 52 atoms in the conventional cell
Cell: a = 15.868 Å, b = 9.326 Å, c = 10.493 Å, β = 118.31 °
Pr ×4 at 0.3432 0.9020 0.7494
Pr ×4 at 0.4994 0.4430 0.7560
Si ×4 at 0.5896 0.7361 0.0209
Si ×4 at 0.4101 0.2376 0.9794
Pb ×4 at 0.6656 0.9192 0.7423
Se ×4 at 0.6678 0.7373 0.2671
Se ×4 at 0.3399 0.2402 0.7338
Se ×4 at 0.5691 0.9550 0.9171
Se ×4 at 0.4387 0.6475 0.9432
Se ×4 at 0.1740 0.0907 0.9520
Se ×4 at 0.4127 0.0076 0.0490
Se ×4 at 0.5589 0.3315 0.0710
Se ×4 at 0.8310 0.8736 0.0687
Volume 341.8 Å³ per formula unit, formation energy -15.56 eV per formula unit

---

Rb2Hg2PdBr8
Space group C2/m (No. 12), 26 atoms in the conventional cell
Cell: a = 11.822 Å, b = 7.076 Å, c = 10.145 Å, β = 108.68 °
Rb ×4 at 0.1005 0.5000 0.8283
Hg ×4 at 0.3674 0.5000 0.6066
Pd ×2 at 0.0000 0.0000 0.0000
Br ×4 at 0.1506 0.5000 0.4984
Br ×8 at 0.8637 0.2411 0.8668
Br ×4 at 0.4143 0.5000 0.3050
Volume 402.0 Å³ per formula unit, formation energy -13.11 eV per formula unit

---

TlAlF4
Space group P4/mmm (No. 123), 6 atoms in the conventional cell
Cell: a = 3.629 Å, c = 6.296 Å
Al ×1 at 0.0000 0.0000 0.0000
Tl ×1 at 0.5000 0.5000 0.5000
F ×2 at 0.0000 0.0000 0.7199
F ×2 at 0.5000 0.0000 0.0000
Volume 82.9 Å³ per formula unit, formation energy -19.36 eV per formula unit

---

TlPb2Bi
Space group P4/mmm (No. 123), 4 atoms in the conventional cell
Cell: a = 4.961 Å, c = 4.830 Å
Tl ×1 at 0.0000 0.0000 0.0000
Bi ×1 at 0.5000 0.5000 0.0000
Pb ×2 at 0.0000 0.5000 0.5000
Volume 118.9 Å³ per formula unit, formation energy -0.03 eV per formula unit

* * *

## Crystal structures (±3 kJ/mol per atom)

### Tl3SiF7
Space group P6_3mc (No. 186), 22 atoms in the conventional cell
Cell: a = 7.789 Å, c = 6.841 Å
Tl ×6 at 0.8368 0.6735 0.2689; neighbours 7 F at 2.74–2.99 Å
Si ×2 at 0.6667 0.3333 0.7361; neighbours 6 F at 1.69 Å
F ×2 at 0.0000 0.0000 0.0307; neighbours 6 Tl at 2.74–2.84 Å
F ×6 at 0.5646 0.4354 0.5938; neighbours 1 Si at 1.69 Å, 2 Tl at 2.99 Å
F ×6 at 0.7696 0.2304 0.8771; neighbours 1 Si at 1.69 Å, 3 Tl at 2.83–2.87 Å
Volume 179.8 Å³ per formula unit, formation energy -2762 kJ/mol

### Rb2LiHoCl6
Space group Fm-3m (No. 225), 40 atoms in the conventional cell
Cell: a = 10.219 Å
Rb ×8 at 0.7500 0.2500 0.7500; neighbours 12 Cl at 3.61 Å
Li ×4 at 0.5000 0.5000 0.5000; neighbours 6 Cl at 2.51 Å
Ho ×4 at 0.0000 0.0000 0.0000; neighbours 6 Cl at 2.59 Å
Cl ×24 at 0.2539 0.5000 0.5000; neighbours 1 Li at 2.51 Å, 1 Ho at 2.59 Å, 4 Rb at 3.61 Å
Volume 266.8 Å³ per formula unit, formation energy -2355 kJ/mol
Same arrangement of atoms: ZnY2ZrO6, Ba2TmNbO6, Cs2AgGdCl6, Rb2CuInBr6

### K3Na2InO4
Space group P2_1/c (No. 14), 40 atoms in the conventional cell
Cell: a = 7.239 Å, b = 9.622 Å, c = 12.283 Å, β = 125.30 °
K ×4 at 0.7753 0.9915 0.5132; neighbours 6 O at 2.76–3.36 Å
K ×4 at 0.0540 0.6715 0.3855; neighbours 5 O at 2.60–2.97 Å
K ×4 at 0.4526 0.2626 0.3414; neighbours 5 O at 2.62–3.07 Å
Na ×4 at 0.7476 0.8371 0.9922; neighbours 4 O at 2.26–2.43 Å
Na ×4 at 0.6873 0.0717 0.2255; neighbours 4 O at 2.25–2.51 Å
In ×4 at 0.7948 0.3699 0.2707; neighbours 4 O at 2.05–2.09 Å
O ×4 at 0.3477 0.4711 0.6900; neighbours 1 In at 2.05 Å, 2 Na at 2.27–2.32 Å, 4 K at 2.73–3.36 Å
O ×4 at 0.9105 0.9208 0.2118; neighbours 1 In at 2.07 Å, 2 Na at 2.25–2.37 Å, 4 K at 2.77–2.97 Å
O ×4 at 0.1005 0.7102 0.0900; neighbours 1 In at 2.09 Å, 2 Na at 2.29–2.43 Å, 4 K at 2.60–2.88 Å
O ×4 at 0.4287 0.7139 0.9165; neighbours 1 In at 2.06 Å, 2 Na at 2.26–2.51 Å, 4 K at 2.62–3.00 Å
Volume 174.6 Å³ per formula unit, formation energy -1536 kJ/mol